# Relaxed crystal structures (computed, machine-learned potential, ±5 kJ/mol per atom)

### Zr3Mn
Space group I4/mmm (No. 139), 8 atoms in the conventional cell
Cell: a = 4.327 Å, c = 9.021 Å
Zr ×4 at 0.5000 0.0000 0.7500; neighbours 12 Zr at 3.06–4.33 Å, 4 Mn at 3.13 Å
Zr ×2 at 0.0000 0.0000 0.5000; neighbours 4 Mn at 3.06 Å, 12 Zr at 3.13–4.33 Å
Mn ×2 at 0.0000 0.0000 0.0000; neighbours 12 Zr at 3.06–3.13 Å
Volume 84.4 Å³ per formula unit, formation energy 30 kJ/mol
Same arrangement of atoms: Zr3Zn

---

### KNa2LiZr2Si12O30
Space group Cccm (No. 66), 192 atoms in the conventional cell
Cell: a = 10.148 Å, b = 17.736 Å, c = 14.271 Å
K ×4 at 0.5000 0.0000 0.2500; neighbours 12 O at 2.95–3.17 Å
Na ×8 at 0.4799 0.3276 0.5000; neighbours 7 O at 2.48–2.78 Å
Li ×4 at 0.5000 0.5000 0.2500; neighbours 4 O at 1.94 Å
Zr ×8 at 0.5000 0.3332 0.2500; neighbours 6 O at 2.03–2.13 Å
Si ×16 at 0.7743 0.3864 0.1110; neighbours 4 O at 1.58–1.63 Å
Si ×16 at 0.7099 0.4395 0.3906; neighbours 4 O at 1.58–1.64 Å
Si ×16 at 0.5553 0.1772 0.3882; neighbours 4 O at 1.58–1.63 Å
O ×16 at 0.8306 0.3834 0.3672; neighbours 2 Si at 1.61 Å, 1 K at 3.17 Å
O ×16 at 0.7704 0.4771 0.1266; neighbours 2 Si at 1.62 Å, 1 K at 2.95 Å
O ×8 at 0.7601 0.3693 0.0000; neighbours 2 Si at 1.62 Å, 1 Na at 2.55 Å
O ×8 at 0.6660 0.4282 0.5000; neighbours 2 Si at 1.64 Å, 1 Na at 2.60 Å
O ×16 at 0.6572 0.3428 0.1595; neighbours 1 Si at 1.58 Å, 1 Zr at 2.06 Å, 1 Na at 2.68 Å
O ×16 at 0.5774 0.2570 0.3409; neighbours 1 Si at 1.58 Å, 1 Zr at 2.03 Å, 1 Na at 2.78 Å
O ×16 at 0.5800 0.1370 0.1471; neighbours 2 Si at 1.62 Å, 1 K at 2.95 Å
O ×16 at 0.5859 0.4242 0.3260; neighbours 1 Si at 1.58 Å, 1 Li at 1.94 Å, 1 Zr at 2.13 Å
O ×8 at 0.5428 0.1925 0.5000; neighbours 2 Si at 1.62 Å, 1 Na at 2.48 Å
Volume 642.1 Å³ per formula unit, formation energy -14651 kJ/mol